Crystal structures (calculated, machine-learned potential, ±0.03 eV per atom)

K2LiDyCl6
Space group Fm-3m (No. 225), 40 atoms in the conventional cell
Cell: a = 10.180 Å
K ×8 at 0.2500 0.2500 0.2500; neighbours 12 Cl at 3.60 Å
Li ×4 at 0.0000 0.0000 0.0000; neighbours 6 Cl at 2.49 Å
Dy ×4 at 0.5000 0.5000 0.5000; neighbours 6 Cl at 2.60 Å
Cl ×24 at 0.7553 0.0000 0.0000; neighbours 1 Li at 2.49 Å, 1 Dy at 2.60 Å, 4 K at 3.60 Å
Volume 263.7 Å³ per formula unit, formation energy -23.90 eV per formula unit

---

K2NaDyCl6
Space group Fm-3m (No. 225), 40 atoms in the conventional cell
Cell: a = 10.509 Å
K ×8 at 0.7500 0.7500 0.2500; neighbours 12 Cl at 3.72 Å
Na ×4 at 0.5000 0.0000 0.5000; neighbours 6 Cl at 2.65 Å
Dy ×4 at 0.5000 0.0000 0.0000; neighbours 6 Cl at 2.60 Å
Cl ×24 at 0.2475 0.0000 0.5000; neighbours 1 Dy at 2.60 Å, 1 Na at 2.65 Å, 4 K at 3.72 Å
Volume 290.2 Å³ per formula unit, formation energy -23.78 eV per formula unit

---

Rb2KDyCl6
Space group Fm-3m (No. 225), 40 atoms in the conventional cell
Cell: a = 11.026 Å
K ×4 at 0.0000 0.0000 0.0000; neighbours 6 Cl at 2.91 Å
Rb ×8 at 0.7500 0.2500 0.7500; neighbours 12 Cl at 3.90 Å
Dy ×4 at 0.0000 0.0000 0.5000; neighbours 6 Cl at 2.61 Å
Cl ×24 at 0.2365 0.0000 0.5000; neighbours 1 Dy at 2.61 Å, 1 K at 2.91 Å, 4 Rb at 3.90 Å
Volume 335.1 Å³ per formula unit, formation energy -24.17 eV per formula unit

---

LiDy2Cl5
Space group C2/c (No. 15), 32 atoms in the conventional cell
Cell: a = 15.257 Å, b = 6.589 Å, c = 7.219 Å, β = 95.81 °
Li ×4 at 0.2500 0.2500 0.5000; neighbours 6 Cl at 2.50–2.63 Å
Dy ×8 at 0.1042 0.2295 0.0667; neighbours 8 Cl at 2.81–3.12 Å
Cl ×8 at 0.0909 0.6301 0.9316; neighbours 1 Li at 2.55 Å, 3 Dy at 2.81–3.12 Å
Cl ×4 at 0.5000 0.5659 0.7500; neighbours 4 Dy at 2.86–2.91 Å
Cl ×8 at 0.2216 0.0668 0.8120; neighbours 2 Li at 2.50–2.63 Å, 3 Dy at 2.90–3.08 Å
Volume 180.5 Å³ per formula unit, formation energy -18.52 eV per formula unit

* * *

Crystal structures (±0.03 eV/atom)

### Rb2LiDyCl6
Space group Fm-3m (No. 225), 40 atoms in the conventional cell
Cell: a = 10.241 Å
Rb ×8 at 0.7500 0.7500 0.2500
Li ×4 at 0.5000 0.5000 0.0000
Dy ×4 at 0.0000 0.5000 0.0000
Cl ×24 at 0.7545 0.0000 0.0000
Volume 268.5 Å³ per formula unit, formation energy -2.437 eV/atom
Same arrangement of atoms: K2CuSbCl6, Cs2HgAsCl6, Cs2AgAuF6, Pb2MnReO6

---

### MgDy2Mo2Cl2O8
Space group C2 (No. 5), 30 atoms in the conventional cell
Cell: a = 10.578 Å, b = 7.057 Å, c = 6.859 Å, β = 110.11 °
Dy ×4 at 0.2343 0.9931 0.1074
Mg ×2 at 0.5000 0.1876 0.5000
Mo ×4 at 0.6429 0.0025 0.2685
Cl ×4 at 0.5028 0.4520 0.2506
O ×4 at 0.7239 0.1791 0.1543
O ×4 at 0.6824 0.8047 0.1312
O ×4 at 0.6902 0.0731 0.5406
O ×4 at 0.4630 0.0110 0.2291
Volume 240.4 Å³ per formula unit, formation energy -2.570 eV/atom

---

### MgDy2Mo2Cl2O8
Space group C2 (No. 5), 30 atoms in the conventional cell
Cell: a = 12.095 Å, b = 5.912 Å, c = 7.137 Å, β = 101.61 °
Dy ×4 at 0.8136 0.4547 0.6541
Mg ×2 at 0.5000 0.3042 0.5000
Mo ×4 at 0.6418 0.9699 0.7831
Cl ×4 at 0.9258 0.0412 0.7442
O ×4 at 0.6676 0.2104 0.6154
O ×4 at 0.6832 0.7461 0.6405
O ×4 at 0.6846 0.9988 0.0330
O ×4 at 0.9911 0.5465 0.7021
Volume 250.0 Å³ per formula unit, formation energy -2.586 eV/atom

---

### MgDy2W2Cl2O8
Space group C2 (No. 5), 30 atoms in the conventional cell
Cell: a = 10.605 Å, b = 7.043 Å, c = 6.887 Å, β = 110.38 °
Dy ×4 at 0.7645 0.9954 0.8887
Mg ×2 at 0.5000 0.1897 0.5000
W ×4 at 0.6430 0.0040 0.2692
Cl ×4 at 0.5016 0.4487 0.2476
O ×4 at 0.5356 0.0026 0.7604
O ×4 at 0.6916 0.0848 0.5402
O ×4 at 0.3227 0.8060 0.8753
O ×4 at 0.2739 0.1784 0.8445
Volume 241.1 Å³ per formula unit, formation energy -2.611 eV/atom

---

### NaDyCl4
Space group P-1 (No. 2), 12 atoms in the conventional cell
Cell: a = 6.554 Å, b = 6.661 Å, c = 6.906 Å, α = 89.57 °, β = 88.09 °, γ = 79.30 °
Na ×2 at 0.2283 0.1923 0.5391
Dy ×2 at 0.7886 0.2991 0.0557
Cl ×2 at 0.6059 0.2123 0.3723
Cl ×2 at 0.0910 0.9998 0.2119
Cl ×2 at 0.0519 0.5005 0.2455
Cl ×2 at 0.5708 0.6912 0.1184
Volume 148.0 Å³ per formula unit, formation energy -2.472 eV/atom

---

### Na3DyCl6
Space group P2_1/c (No. 14), 20 atoms in the conventional cell
Cell: a = 6.763 Å, b = 7.219 Å, c = 12.027 Å, β = 123.10 °
Na ×4 at 0.2883 0.0799 0.2605
Na ×2 at 0.5000 0.0000 0.0000
Dy ×2 at 0.0000 0.0000 0.5000
Cl ×4 at 0.0970 0.4328 0.2412
Cl ×4 at 0.6153 0.8197 0.4340
Cl ×4 at 0.2518 0.6931 0.5814
Volume 245.9 Å³ per formula unit, formation energy -2.334 eV/atom